Polymorphs of CoZn3 (calculated, machine-learned potential, ±7 meV/atom)

A) Pm-3m, 51.5 Å³ per formula unit, energy above the lowest 0 meV/atom; a = 3.720 Å
   Zn (0.500, 0.000, 0.000): 4 Co at 2.63 Å, 8 Zn at 2.63 Å
   Co (0.500, 0.500, 0.500): 12 Zn at 2.63 Å

B) P6_3/mmc, 51.6 Å³ per formula unit, energy above the lowest 4 meV/atom; a = 5.291 Å, c = 4.256 Å
   Zn (0.342, 0.171, 0.750): 8 Zn at 2.57–2.72 Å, 4 Co at 2.60–2.65 Å
   Co (0.667, 0.333, 0.250): 12 Zn at 2.60–2.65 Å

C) I4/mmm, 51.9 Å³ per formula unit, energy above the lowest 12 meV/atom; a = 3.616 Å, c = 7.934 Å
   Zn (0.000, 0.500, 0.250): 8 Zn at 2.56–2.68 Å, 4 Co at 2.68 Å
   Zn (0.500, 0.500, 0.000): 4 Co at 2.56 Å, 8 Zn at 2.68 Å
   Co (0.500, 0.500, 0.500): 12 Zn at 2.56–2.68 Å

---

Polymorphs of Co3Zn (±3 kJ/mol)

a) Fm-3m, 45.8 Å³ per formula unit, energy above the lowest 0.0 kJ/mol; a = 5.680 Å
   Zn (0.000, 0.000, 0.000): 14 Co at 2.46–2.84 Å
   Co (0.250, 0.750, 0.750): 10 Co at 2.46–2.84 Å, 4 Zn at 2.46 Å
   Co (0.000, 0.500, 0.000): 8 Co at 2.46 Å, 6 Zn at 2.84 Å
b) I4/mmm, 45.8 Å³ per formula unit, energy above the lowest 5.9 kJ/mol; a = 3.588 Å, c = 7.115 Å
   Zn (0.000, 0.000, 0.000): 12 Co at 2.53 Å
   Co (0.000, 0.500, 0.250): 8 Co at 2.53 Å, 4 Zn at 2.53 Å
   Co (0.000, 0.000, 0.500): 8 Co at 2.53 Å, 4 Zn at 2.54 Å

---

Polymorphs of ZnCo2S4 (±1.1 kcal/mol)

1) Fd-3m, 109.9 Å³ per formula unit, relative energy 0.0 kcal/mol; a = 9.580 Å; origin choice 2
   Zn (0.375, 0.375, 0.875): 4 S at 2.32 Å
   Co (0.000, 0.500, 0.000): 6 S at 2.26 Å
   S (0.235, 0.235, 0.735): 3 Co at 2.26 Å, 1 Zn at 2.32 Å
2) Imma, 109.7 Å³ per formula unit, relative energy 29.7 kcal/mol; a = 6.786 Å, b = 6.877 Å, c = 9.407 Å
   Zn (0.500, 0.000, 0.500): 6 S at 2.40–2.54 Å
   Co (0.250, 0.750, 0.250): 6 S at 2.24–2.27 Å
   Co (0.000, 0.000, 0.500): 6 S at 2.30–2.32 Å
   S (0.500, 0.969, 0.245): 3 Co at 2.27–2.32 Å, 1 Zn at 2.40 Å
   S (0.775, 0.250, 0.513): 3 Co at 2.24–2.30 Å, 2 Zn at 2.54 Å